## Mixtures of solids and their lowest-energy products at 0 K (computed)

ZrSe2 + 2 Sr = Zr + 2 SrSe   −479 ± 18 kJ/mol
2 NiO + W = 2 Ni + WO2   −119 ± 10 kJ/mol
In2Se3 + 3 Sr = 2 In + 3 SrSe   −1060 ± 30 kJ/mol
3 TiCl4 + 4 La = 3 Ti + 4 LaCl3   −1819 ± 40 kJ/mol
2 CrTe3 + 3 Hg = Cr2Te3 + 3 HgTe   −111 ± 40 kJ/mol
H2O + 2 K = KH + KHO   −165 ± 30 kJ/mol
2 PBr3 + 3 Ca = 2 P + 3 CaBr2   −1699 ± 20 kJ/mol
3 PbF2 + 2 Sc = 3 Pb + 2 ScF3   −1289 ± 20 kJ/mol